Crystal structures (calculated, machine-learned potential, ±0.7 kcal/mol per atom)

### Na7Mg3TaP6O24
Space group P1 (No. 1), 123 atoms in the conventional cell
Cell: a = 8.845 Å, b = 8.848 Å, c = 21.467 Å, α = 89.62 °, β = 89.86 °, γ = 60.10 °
Na: neighbours 6 to 8 O at 2.24–3.02 Å
Mg: neighbours 6 O at 1.96–2.22 Å
Ta: neighbours 6 O at 1.90–2.05 Å
P: neighbours 4 O at 1.49–1.62 Å
O: neighbours 1 P at 1.49–1.62 Å, 0 to 1 Mg at 1.96–2.22 Å, 0 to 3 Na at 2.24–3.02 Å, 0 to 1 Ta at 1.90–2.05 Å
Volume 485.5 Å³ per formula unit, formation energy -2593 kcal/mol

### Na15Mg7Ta5P18O72
Space group P1 (No. 1), 117 atoms in the conventional cell
Cell: a = 8.746 Å, b = 8.765 Å, c = 21.668 Å, α = 89.62 °, β = 89.91 °, γ = 60.11 °
Na: neighbours 6 to 9 O at 2.29–3.00 Å
Mg: neighbours 6 O at 1.94–2.17 Å
Ta: neighbours 6 O at 1.88–2.06 Å
P: neighbours 4 O at 1.47–1.61 Å
O: neighbours 1 P at 1.47–1.61 Å, 0 to 1 Mg at 1.94–2.17 Å, 0 to 3 Na at 2.29–3.00 Å, 0 to 1 Ta at 1.88–2.06 Å
Volume 1440.2 Å³ per formula unit, formation energy -7405 kcal/mol

### Na12Mg5TaP9O36
Space group P3c1 (No. 158), 126 atoms in the conventional cell
Cell: a = 8.903 Å, c = 21.355 Å
Na ×6 at 0.9685 0.6662 0.2504; neighbours 8 O at 2.45–3.01 Å
Na ×6 at 0.6292 0.0017 0.5882; neighbours 7 O at 2.37–3.03 Å
Na ×6 at 0.3193 0.3422 0.8991; neighbours 6 O at 2.26–2.65 Å
Na ×2 at 0.3333 0.6667 0.4975; neighbours 6 O at 2.40 Å
Na ×2 at 0.0000 0.0000 0.8272; neighbours 6 O at 2.30–2.55 Å
Na ×2 at 0.6667 0.3333 0.1692; neighbours 6 O at 2.35–2.44 Å
Mg ×2 at 0.3333 0.6667 0.3481; neighbours 6 O at 1.97–2.16 Å
Mg ×2 at 0.3333 0.6667 0.6486; neighbours 6 O at 2.00–2.21 Å
Mg ×2 at 0.0000 0.0000 0.6893; neighbours 6 O at 2.02–2.08 Å
Mg ×2 at 0.6667 0.3333 0.0201; neighbours 6 O at 2.03–2.11 Å
Mg ×2 at 0.6667 0.3333 0.3133; neighbours 6 O at 2.08 Å
Ta ×2 at 0.0000 0.0000 0.9828; neighbours 6 O at 1.91–2.01 Å
P ×6 at 0.6293 0.6637 0.2482; neighbours 4 O at 1.52–1.54 Å
P ×6 at 0.2986 0.0014 0.5873; neighbours 4 O at 1.50–1.61 Å
P ×6 at 0.9636 0.3326 0.9193; neighbours 4 O at 1.51–1.60 Å
O ×6 at 0.5332 0.6727 0.3059; neighbours 1 P at 1.52 Å, 1 Mg at 1.97 Å, 2 Na at 2.26–3.01 Å
O ×6 at 0.1225 0.6518 0.6885; neighbours 1 P at 1.53 Å, 1 Mg at 2.00 Å, 2 Na at 2.37–3.01 Å
O ×6 at 0.2042 0.0101 0.6441; neighbours 1 P at 1.50 Å, 1 Mg at 2.02 Å, 2 Na at 2.51–3.03 Å
O ×6 at 0.8168 0.0029 0.0286; neighbours 1 P at 1.61 Å, 1 Ta at 1.91 Å
O ×6 at 0.8759 0.3403 0.9788; neighbours 1 P at 1.51 Å, 1 Mg at 2.03 Å, 1 Na at 2.53 Å
O ×6 at 0.4478 0.2972 0.3621; neighbours 1 P at 1.52 Å, 1 Mg at 2.09 Å, 2 Na at 2.60 Å
O ×6 at 0.3475 0.4913 0.4144; neighbours 1 P at 1.52 Å, 1 Mg at 2.16 Å, 3 Na at 2.41–2.53 Å
O ×6 at 0.3054 0.8353 0.5795; neighbours 1 P at 1.52 Å, 1 Mg at 2.21 Å, 3 Na at 2.40–2.50 Å
O ×6 at 0.0161 0.8268 0.7504; neighbours 1 P at 1.54 Å, 1 Mg at 2.08 Å, 3 Na at 2.30–2.48 Å
O ×6 at 0.9936 0.1699 0.9222; neighbours 1 P at 1.60 Å, 1 Ta at 2.01 Å, 3 Na at 2.55–2.65 Å
O ×6 at 0.6843 0.1616 0.0837; neighbours 1 P at 1.52 Å, 1 Mg at 2.11 Å, 3 Na at 2.41–2.47 Å
O ×6 at 0.6483 0.5015 0.2505; neighbours 1 P at 1.54 Å, 1 Mg at 2.08 Å, 3 Na at 2.35–2.47 Å
Volume 732.9 Å³ per formula unit, formation energy -3978 kcal/mol

### Na2MgTaP3O12
Space group Cc (No. 9), 76 atoms in the conventional cell
Cell: a = 15.117 Å, b = 8.680 Å, c = 8.789 Å, β = 124.36 °
Na ×4 at 0.9908 0.1051 0.2459; neighbours 8 O at 2.33–2.72 Å
Na ×4 at 0.2493 0.2466 0.5263; neighbours 6 O at 2.34–2.78 Å
Mg ×4 at 0.8972 0.7476 0.9390; neighbours 6 O at 1.94–2.10 Å
Ta ×4 at 0.1046 0.2558 0.0612; neighbours 6 O at 1.90–2.05 Å
P ×4 at 0.1423 0.8936 0.2333; neighbours 4 O at 1.48–1.60 Å
P ×4 at 0.8571 0.8912 0.2557; neighbours 4 O at 1.48–1.58 Å
P ×4 at 0.9973 0.4558 0.2396; neighbours 4 O at 1.47–1.59 Å
O ×4 at 0.0467 0.8432 0.0510; neighbours 1 P at 1.49 Å, 1 Mg at 2.06 Å, 1 Na at 2.36 Å
O ×4 at 0.8761 0.8588 0.1105; neighbours 1 P at 1.48 Å, 1 Mg at 1.96 Å, 1 Na at 2.58 Å
O ×4 at 0.9462 0.5561 0.0764; neighbours 1 P at 1.47 Å, 1 Mg at 1.94 Å
O ×4 at 0.9547 0.1757 0.9443; neighbours 1 P at 1.58 Å, 1 Ta at 2.01 Å, 1 Na at 2.46 Å
O ×4 at 0.1232 0.1429 0.8910; neighbours 1 P at 1.60 Å, 1 Ta at 1.94 Å, 1 Na at 2.72 Å
O ×4 at 0.0623 0.4406 0.9204; neighbours 1 P at 1.59 Å, 1 Ta at 1.90 Å
O ×4 at 0.8441 0.9390 0.7690; neighbours 1 P at 1.50 Å, 1 Mg at 2.07 Å, 2 Na at 2.37–2.44 Å
O ×4 at 0.2447 0.1716 0.7771; neighbours 1 P at 1.48 Å, 1 Mg at 2.02 Å, 1 Na at 2.34 Å
O ×4 at 0.9232 0.6537 0.7477; neighbours 1 P at 1.50 Å, 1 Mg at 2.10 Å, 2 Na at 2.33–2.36 Å
O ×4 at 0.1456 0.0746 0.2379; neighbours 1 P at 1.57 Å, 1 Ta at 2.05 Å, 2 Na at 2.39–2.57 Å
O ×4 at 0.7568 0.8052 0.2232; neighbours 1 P at 1.56 Å, 1 Ta at 1.95 Å, 1 Na at 2.78 Å
O ×4 at 0.0880 0.3555 0.2505; neighbours 1 P at 1.58 Å, 1 Ta at 2.01 Å, 2 Na at 2.46–2.61 Å
Volume 238.0 Å³ per formula unit, formation energy -1205 kcal/mol